Relaxed crystal structures (calculated, ±1.2 kcal/mol per atom)

GdPd3B
Space group Pm-3m (No. 221), 5 atoms in the conventional cell
Cell: a = 4.279 Å
Gd ×1 at 0.0000 0.0000 0.0000; neighbours 12 Pd at 3.03 Å, 6 Gd at 4.28 Å
B ×1 at 0.5000 0.5000 0.5000; neighbours 6 Pd at 2.14 Å
Pd ×3 at 0.5000 0.5000 0.0000; neighbours 2 B at 2.14 Å, 8 Pd at 3.03 Å, 4 Gd at 3.03 Å
Volume 78.3 Å³ per formula unit, formation energy -70 kcal/mol
Same arrangement of atoms: ScPd3C, ThRh3B, SmPd3B

---

Gd3ReB7
Space group Cmcm (No. 63), 44 atoms in the conventional cell
Cell: a = 3.538 Å, b = 15.937 Å, c = 9.388 Å
Gd ×8 at 0.0000 0.1052 0.9388; neighbours 11 B at 2.66–2.77 Å, 2 Re at 3.03–3.09 Å, 7 Gd at 3.49–3.65 Å
Gd ×4 at 0.5000 0.2574 0.7500; neighbours 11 B at 2.67–3.45 Å, 1 Re at 3.01 Å, 8 Gd at 3.49–3.65 Å
Re ×4 at 0.5000 0.4462 0.7500; neighbours 10 B at 2.32–2.35 Å, 5 Gd at 3.01–3.09 Å, 2 Re at 3.54 Å
B ×8 at 0.0000 0.2732 0.9668; neighbours 1 B at 1.87 Å, 6 Gd at 2.69–2.77 Å
B ×8 at 0.0000 0.3683 0.6507; neighbours 3 B at 1.83–1.87 Å, 2 Re at 2.35 Å, 4 Gd at 2.67–2.70 Å
B ×8 at 0.0000 0.4786 0.5958; neighbours 3 B at 1.75–1.92 Å, 2 Re at 2.34 Å, 4 Gd at 2.66–2.70 Å
B ×4 at 0.5000 0.0408 0.7500; neighbours 2 B at 1.75 Å, 2 Re at 2.32 Å, 5 Gd at 2.71–3.45 Å
Volume 132.4 Å³ per formula unit, formation energy -153 kcal/mol

---

GdRh4B4
Space group P4_2/nmc (No. 137), 18 atoms in the conventional cell, origin choice 2
Cell: a = 5.299 Å, c = 7.413 Å
Gd ×2 at 0.2500 0.7500 0.7500; neighbours 12 Rh at 2.95–3.15 Å, 12 B at 3.01–3.13 Å
B ×8 at 0.0799 0.2500 0.8999; neighbours 1 B at 1.80 Å, 5 Rh at 2.19–2.23 Å, 3 Gd at 3.01–3.13 Å
Rh ×8 at 0.5011 0.2500 0.6054; neighbours 5 B at 2.19–2.23 Å, 6 Rh at 2.64–3.08 Å, 3 Gd at 2.95–3.15 Å
Volume 104.1 Å³ per formula unit, formation energy -118 kcal/mol
Same arrangement of atoms: HoRh4B4, LuCo4B4, NdRh4B4, TmIr4B4

---

GdRh3B2
Space group P6/mmm (No. 191), 6 atoms in the conventional cell
Cell: a = 5.390 Å, c = 3.104 Å
Gd ×1 at 0.0000 0.0000 0.0000; neighbours 2 Gd at 3.10 Å, 12 Rh at 3.11 Å, 6 B at 3.11 Å
B ×2 at 0.3333 0.6667 0.0000; neighbours 6 Rh at 2.20 Å, 3 Gd at 3.11 Å
Rh ×3 at 0.5000 0.0000 0.5000; neighbours 4 B at 2.20 Å, 6 Rh at 2.69–3.10 Å, 4 Gd at 3.11 Å
Volume 78.1 Å³ per formula unit, formation energy -97 kcal/mol
Same arrangement of atoms: ErRu3B2, UIr3B2, CeRh3B2, NdRh3B2


Relaxed crystal structures (±5 kJ/mol per atom)

### GdRu3B2
Space group P6/mmm (No. 191), 6 atoms in the conventional cell
Cell: a = 5.478 Å, c = 3.018 Å
Gd ×1 at 0.0000 0.0000 0.0000; neighbours 2 Gd at 3.02 Å, 12 Ru at 3.13 Å, 6 B at 3.16 Å
B ×2 at 0.3333 0.6667 0.0000; neighbours 6 Ru at 2.19 Å, 3 Gd at 3.16 Å
Ru ×3 at 0.5000 0.0000 0.5000; neighbours 4 B at 2.19 Å, 6 Ru at 2.74–3.02 Å, 4 Gd at 3.13 Å
Volume 78.4 Å³ per formula unit, formation energy -241 kJ/mol

### Gd3WB7
Space group Cmcm (No. 63), 44 atoms in the conventional cell
Cell: a = 3.468 Å, b = 16.142 Å, c = 9.512 Å
Gd ×8 at 0.0000 0.1066 0.4382; neighbours 11 B at 2.66–2.75 Å, 2 W at 3.08–3.15 Å, 7 Gd at 3.46–3.71 Å
Gd ×4 at 0.5000 0.2556 0.2500; neighbours 11 B at 2.67–3.45 Å, 1 W at 3.07 Å, 8 Gd at 3.46–3.71 Å
B ×8 at 0.0000 0.2729 0.4681; neighbours 3 B at 1.85–1.98 Å, 6 Gd at 2.70–2.75 Å
B ×8 at 0.0000 0.3655 0.1473; neighbours 3 B at 1.85–1.95 Å, 2 W at 2.37 Å, 4 Gd at 2.67 Å
B ×8 at 0.0000 0.4792 0.0925; neighbours 3 B at 1.81–1.91 Å, 2 W at 2.35 Å, 4 Gd at 2.66–2.71 Å
B ×4 at 0.5000 0.0417 0.2500; neighbours 2 B at 1.81 Å, 2 W at 2.32 Å, 5 Gd at 2.70–3.45 Å
W ×4 at 0.5000 0.4457 0.2500; neighbours 10 B at 2.32–2.37 Å, 5 Gd at 3.07–3.15 Å, 2 W at 3.47 Å
Volume 133.1 Å³ per formula unit, formation energy -615 kJ/mol

### BGe
Space group P6_3mc (No. 186), 4 atoms in the conventional cell
Cell: a = 3.279 Å, c = 5.959 Å
Ge ×2 at 0.3333 0.6667 0.3575; neighbours 4 B at 2.03–2.12 Å
B ×2 at 0.3333 0.6667 0.0175; neighbours 4 Ge at 2.03–2.12 Å
Volume 27.7 Å³ per formula unit, formation energy 108 kJ/mol

### BGe3
Space group Fmm2 (No. 42), 16 atoms in the conventional cell
Cell: a = 3.560 Å, b = 9.861 Å, c = 8.532 Å
Ge ×8 at 0.0000 0.1635 0.7663; neighbours 1 B at 2.10 Å, 3 Ge at 2.47–2.49 Å
Ge ×4 at 0.0000 0.5000 0.0440; neighbours 2 B at 2.06 Å, 2 Ge at 2.49 Å
B ×4 at 0.5000 0.5000 0.9233; neighbours 4 Ge at 2.06–2.10 Å
Volume 74.9 Å³ per formula unit, formation energy 142 kJ/mol

### K4H2B8Ge2O19
Space group C2/c (No. 15), 140 atoms in the conventional cell
Cell: a = 12.050 Å, b = 6.773 Å, c = 19.732 Å, β = 92.82 °
K ×8 at 0.6379 0.3294 0.7980; neighbours 11 O at 2.79–3.40 Å
K ×8 at 0.6332 0.0875 0.9857; neighbours 10 O at 2.64–3.45 Å
Ge ×8 at 0.9751 0.3588 0.8254; neighbours 4 O at 1.72–1.76 Å
B ×8 at 0.7024 0.7761 0.8501; neighbours 3 O at 1.36–1.39 Å
B ×8 at 0.8909 0.7029 0.8858; neighbours 4 O at 1.44–1.50 Å
B ×8 at 0.8476 0.0316 0.8540; neighbours 4 O at 1.45–1.50 Å
B ×8 at 0.8809 0.9596 0.9734; neighbours 3 O at 1.35–1.38 Å
H ×8 at 0.5996 0.5665 0.9256; neighbours 1 O at 0.97 Å
O ×8 at 0.9209 0.8665 0.8436; neighbours 2 B at 1.44 Å, 2 K at 2.82–2.86 Å
O ×8 at 0.8660 0.1976 0.8085; neighbours 1 B at 1.46 Å, 1 Ge at 1.73 Å, 2 K at 2.89–3.26 Å
O ×4 at 0.0000 0.4852 0.7500; neighbours 2 Ge at 1.75 Å, 2 K at 2.99 Å
O ×8 at 0.5923 0.7144 0.8493; neighbours 1 B at 1.39 Å, 1 Ge at 1.76 Å, 1 K at 2.86 Å
O ×8 at 0.7785 0.6316 0.8633; neighbours 2 B at 1.36–1.48 Å, 2 K at 2.92–3.45 Å
O ×8 at 0.6154 0.4700 0.9611; neighbours 1 H at 0.97 Å, 1 B at 1.38 Å, 3 K at 2.64–3.38 Å
O ×8 at 0.9689 0.5372 0.8874; neighbours 1 B at 1.46 Å, 1 Ge at 1.72 Å, 3 K at 2.72–3.40 Å
O ×8 at 0.6402 0.3982 0.0746; neighbours 2 B at 1.37–1.49 Å, 2 K at 2.74–3.03 Å
O ×8 at 0.7284 0.9696 0.8419; neighbours 2 B at 1.36–1.50 Å, 3 K at 2.79–3.40 Å
O ×8 at 0.6113 0.7350 0.0412; neighbours 2 B at 1.35–1.50 Å, 2 K at 2.64–3.20 Å
Volume 402.1 Å³ per formula unit, formation energy -8272 kJ/mol

### KBGe2O6
Space group P2_12_12_1 (No. 19), 40 atoms in the conventional cell
Cell: a = 4.770 Å, b = 10.127 Å, c = 10.683 Å
K ×4 at 0.3093 0.5294 0.1865; neighbours 10 O at 2.62–3.23 Å
Ge ×4 at 0.7307 0.3008 0.9193; neighbours 4 O at 1.71–1.75 Å
Ge ×4 at 0.8001 0.6143 0.9333; neighbours 4 O at 1.73–1.76 Å
B ×4 at 0.1946 0.2657 0.3423; neighbours 4 O at 1.47 Å
O ×4 at 0.0742 0.2528 0.2158; neighbours 1 B at 1.47 Å, 1 Ge at 1.71 Å, 2 K at 3.03–3.09 Å
O ×4 at 0.5271 0.8195 0.4660; neighbours 2 Ge at 1.75 Å, 1 K at 2.79 Å
O ×4 at 0.3599 0.8601 0.9080; neighbours 1 B at 1.48 Å, 1 Ge at 1.74 Å, 2 K at 2.62–3.03 Å
O ×4 at 0.0017 0.7096 0.8331; neighbours 1 B at 1.47 Å, 1 Ge at 1.73 Å, 2 K at 2.81–3.02 Å
O ×4 at 0.9423 0.8779 0.0962; neighbours 1 B at 1.47 Å, 1 Ge at 1.74 Å, 2 K at 3.03–3.23 Å
O ×4 at 0.0929 0.9500 0.5939; neighbours 2 Ge at 1.74–1.76 Å, 1 K at 2.72 Å
Volume 129.0 Å³ per formula unit, formation energy -2179 kJ/mol

### K2B4GeO11
Space group Cc (No. 9), 72 atoms in the conventional cell
Cell: a = 6.724 Å, b = 11.971 Å, c = 11.769 Å, β = 90.78 °
K ×4 at 0.4736 0.9632 0.1299; neighbours 10 O at 2.59–3.39 Å
K ×4 at 0.5585 0.7443 0.3778; neighbours 9 O at 2.64–3.47 Å
Ge ×4 at 0.0228 0.7971 0.2006; neighbours 4 O at 1.72–1.76 Å
B ×4 at 0.1069 0.8135 0.4370; neighbours 3 O at 1.36–1.39 Å
B ×4 at 0.1908 0.8328 0.6368; neighbours 4 O at 1.44–1.49 Å
B ×4 at 0.9326 0.9775 0.6545; neighbours 3 O at 1.35–1.38 Å
B ×4 at 0.8562 0.7919 0.5865; neighbours 4 O at 1.44–1.50 Å
O ×4 at 0.6924 0.7107 0.5913; neighbours 1 B at 1.47 Å, 1 Ge at 1.73 Å, 2 K at 2.69–2.84 Å
O ×4 at 0.2551 0.8286 0.5162; neighbours 2 B at 1.37–1.49 Å, 2 K at 2.82–3.18 Å
O ×4 at 0.1679 0.8111 0.3249; neighbours 1 B at 1.39 Å, 1 Ge at 1.75 Å, 1 K at 2.81 Å
O ×4 at 0.3593 0.8129 0.7138; neighbours 1 B at 1.46 Å, 1 Ge at 1.72 Å, 2 K at 2.90–2.96 Å
O ×4 at 0.1270 0.9495 0.6629; neighbours 2 B at 1.35–1.49 Å, 2 K at 2.59–3.47 Å
O ×4 at 0.3710 0.5853 0.6780; neighbours 1 B at 1.38 Å, 1 Ge at 1.76 Å, 1 K at 2.78 Å
O ×4 at 0.7874 0.9035 0.6238; neighbours 2 B at 1.36–1.48 Å, 1 K at 2.65 Å
O ×4 at 0.9128 0.7994 0.4640; neighbours 2 B at 1.36–1.50 Å, 1 K at 2.66 Å
O ×4 at 0.0265 0.7572 0.6535; neighbours 2 B at 1.44 Å, 2 K at 2.64–2.68 Å
O ×4 at 0.6080 0.9905 0.8834; neighbours 1 O at 1.21 Å, 3 K at 3.07–3.19 Å
O ×4 at 0.2684 0.5527 0.3994; neighbours 1 O at 1.21 Å, 2 K at 3.02–3.39 Å
Volume 236.8 Å³ per formula unit, formation energy -3965 kJ/mol

### LaBGeO5
Space group P3_1 (No. 144), 24 atoms in the conventional cell
Cell: a = 6.988 Å, c = 6.825 Å
La ×3 at 0.4127 0.4111 0.6680; neighbours 9 O at 2.40–2.72 Å
Ge ×3 at 0.4146 0.4205 0.1686; neighbours 4 O at 1.71–1.77 Å
B ×3 at 0.8990 0.8843 0.6410; neighbours 4 O at 1.45–1.50 Å
O ×3 at 0.1581 0.5485 0.6574; neighbours 1 Ge at 1.72 Å, 2 La at 2.41–2.54 Å
O ×3 at 0.0594 0.0447 0.7760; neighbours 2 B at 1.45 Å, 1 La at 2.62 Å
O ×3 at 0.3487 0.1930 0.0139; neighbours 1 B at 1.50 Å, 1 Ge at 1.77 Å, 2 La at 2.62–2.72 Å
O ×3 at 0.1847 0.3271 0.3274; neighbours 1 B at 1.50 Å, 1 Ge at 1.77 Å, 2 La at 2.71 Å
O ×3 at 0.6121 0.4733 0.3419; neighbours 1 Ge at 1.71 Å, 2 La at 2.40–2.55 Å
Volume 96.2 Å³ per formula unit, formation energy -2248 kJ/mol